# Crystal structures (calculated, ±0.05 eV per atom)

### Zr2CuGe4
Space group Cmcm (No. 63), 28 atoms in the conventional cell
Cell: a = 3.790 Å, b = 33.166 Å, c = 3.774 Å
Zr ×4 at 0.5000 0.1778 0.2500; neighbours 8 Ge at 2.80–2.86 Å, 4 Cu at 3.05 Å, 4 Zr at 3.77–3.79 Å
Zr ×4 at 0.5000 0.4528 0.2500; neighbours 10 Ge at 2.76–3.10 Å, 6 Zr at 3.66–3.79 Å
Cu ×4 at 0.5000 0.2499 0.7500; neighbours 4 Ge at 2.46 Å, 4 Cu at 2.67 Å, 4 Zr at 3.05 Å
Ge ×4 at 0.0000 0.1133 0.2500; neighbours 4 Ge at 2.67 Å, 4 Zr at 2.86–2.89 Å
Ge ×4 at 0.5000 0.2974 0.2500; neighbours 4 Cu at 2.46 Å, 4 Zr at 2.80 Å
Ge ×4 at 0.0000 0.4731 0.7500; neighbours 2 Ge at 2.60 Å, 6 Zr at 2.76–3.10 Å
Ge ×4 at 0.5000 0.1131 0.7500; neighbours 4 Ge at 2.67 Å, 4 Zr at 2.86–2.89 Å
Volume 118.6 Å³ per formula unit, formation energy −4.23 eV per formula unit

---

### Re2PCl
Space group F-43m (No. 216), 16 atoms in the conventional cell
Cell: a = 6.209 Å
Re ×4 at 0.5000 0.0000 0.0000; neighbours 4 Re at 2.69 Å, 4 P at 2.69 Å, 6 Cl at 3.10 Å
Re ×4 at 0.7500 0.2500 0.7500; neighbours 4 Cl at 2.69 Å, 4 Re at 2.69 Å, 6 P at 3.10 Å
P ×4 at 0.2500 0.7500 0.2500; neighbours 10 Re at 2.69–3.10 Å
Cl ×4 at 0.0000 0.0000 0.0000; neighbours 10 Re at 2.69–3.10 Å
Volume 59.8 Å³ per formula unit, formation energy 4.57 eV per formula unit

---

### CaMg6Cr
Space group Amm2 (No. 38), 16 atoms in the conventional cell
Cell: a = 5.136 Å, b = 6.484 Å, c = 11.419 Å
Ca ×2 at 0.0000 0.5000 0.3259; neighbours 10 Mg at 3.20–3.36 Å, 2 Cr at 3.21 Å
Mg ×4 at 0.0000 0.2584 0.0811; neighbours 8 Mg at 3.13–3.37 Å, 2 Cr at 3.13 Å, 2 Ca at 3.20–3.36 Å
Mg ×2 at 0.0000 0.0000 0.3371; neighbours 10 Mg at 3.17–3.37 Å, 2 Ca at 3.24 Å
Mg ×4 at 0.5000 0.7574 0.4243; neighbours 2 Cr at 3.09–3.48 Å, 8 Mg at 3.13–3.34 Å, 2 Ca at 3.26 Å
Mg ×2 at 0.5000 0.0000 0.1703; neighbours 10 Mg at 3.20–3.30 Å, 2 Cr at 3.25 Å
Cr ×2 at 0.5000 0.5000 0.1569; neighbours 10 Mg at 3.09–3.48 Å, 2 Ca at 3.21 Å
Volume 190.1 Å³ per formula unit, formation energy 1.29 eV per formula unit